Crystal structures (computed, ±1.2 kcal/mol per atom)

Ba2SrI6
Space group P-62m (No. 189), 9 atoms in the conventional cell
Cell: a = 9.048 Å, c = 4.941 Å
Ba ×2 at 0.3333 0.6667 0.5000; neighbours 9 I at 3.45–3.69 Å
Sr ×1 at 0.0000 0.0000 0.0000; neighbours 9 I at 3.35–3.68 Å
I ×3 at 0.0000 0.5938 0.0000; neighbours 1 Sr at 3.68 Å, 4 Ba at 3.69 Å
I ×3 at 0.0000 0.2507 0.5000; neighbours 2 Sr at 3.35 Å, 2 Ba at 3.45 Å
Volume 350.3 Å³ per formula unit, formation energy −427 kcal/mol
Same arrangement of atoms: K2ThF6

---

LuAg2In
Space group Fm-3m (No. 225), 16 atoms in the conventional cell
Cell: a = 6.797 Å
Lu ×4 at 0.0000 0.0000 0.5000; neighbours 8 Ag at 2.94 Å, 6 In at 3.40 Å
In ×4 at 0.5000 0.0000 0.5000; neighbours 8 Ag at 2.94 Å, 6 Lu at 3.40 Å
Ag ×8 at 0.2500 0.2500 0.2500; neighbours 4 In at 2.94 Å, 4 Lu at 2.94 Å, 6 Ag at 3.40 Å
Volume 78.5 Å³ per formula unit, formation energy −35 kcal/mol
Same arrangement of atoms: LiAg2Pb, Sc2OsAu, Er2CoIr, VFe2Sn

---

SrAl4O7
Space group Cmme (No. 67), 48 atoms in the conventional cell
Cell: a = 9.101 Å, b = 13.385 Å, c = 4.772 Å
Sr ×4 at 0.7500 0.7500 0.0000; neighbours 10 O at 2.74–3.05 Å
Al ×8 at 0.5000 0.3689 0.5578; neighbours 4 O at 1.70–1.75 Å
Al ×4 at 0.7500 0.5000 0.5000; neighbours 4 O at 1.75 Å
Al ×4 at 0.5000 0.5000 0.0000; neighbours 6 O at 1.84–2.04 Å
O ×16 at 0.1428 0.5695 0.7335; neighbours 3 Al at 1.75–2.04 Å, 1 Sr at 2.90 Å
O ×8 at 0.5000 0.6168 0.7973; neighbours 2 Al at 1.71–1.84 Å, 2 Sr at 3.05 Å
O ×4 at 0.5000 0.7500 0.3186; neighbours 2 Al at 1.70 Å, 2 Sr at 2.74 Å
Volume 145.3 Å³ per formula unit, formation energy −925 kcal/mol

---

SrXe3P2F18
Space group C2/m (No. 12), 96 atoms in the conventional cell
Cell: a = 12.224 Å, b = 11.821 Å, c = 10.760 Å, β = 98.96 °
Sr ×4 at 0.2134 0.5000 0.7254; neighbours 10 F at 2.45–3.07 Å
P ×4 at 0.6993 0.5000 0.5927; neighbours 6 F at 1.58–1.66 Å
P ×4 at 0.7500 0.2500 0.0000; neighbours 6 F at 1.59–1.64 Å
Xe ×8 at 0.0583 0.7366 0.3364; neighbours 2 F at 1.98–2.01 Å
Xe ×2 at 0.0000 0.0000 0.0000; neighbours 2 F at 1.99 Å
Xe ×2 at 0.0000 0.5000 0.0000; neighbours 2 F at 2.00 Å
F ×8 at 0.1796 0.1906 0.8815; neighbours 1 P at 1.59 Å
F ×4 at 0.4019 0.5000 0.3322; neighbours 1 P at 1.58 Å
F ×8 at 0.7005 0.6351 0.5894; neighbours 1 P at 1.60 Å
F ×8 at 0.2307 0.3729 0.9297; neighbours 1 P at 1.64 Å, 1 Sr at 2.64 Å
F ×8 at 0.1394 0.2677 0.0599; neighbours 1 P at 1.60 Å
F ×4 at 0.2129 0.5000 0.2811; neighbours 1 P at 1.59 Å
F ×4 at 0.1950 0.5000 0.4876; neighbours 1 P at 1.66 Å, 1 Sr at 2.53 Å
F ×8 at 0.6914 0.3231 0.3095; neighbours 1 Xe at 1.98 Å, 1 Sr at 2.45 Å
F ×4 at 0.6185 0.5000 0.4590; neighbours 1 P at 1.61 Å, 1 Sr at 3.07 Å
F ×8 at 0.9256 0.6460 0.3668; neighbours 1 Xe at 2.01 Å, 1 Sr at 2.51 Å
F ×4 at 0.4140 0.5000 0.8265; neighbours 1 Xe at 1.99 Å, 1 Sr at 2.52 Å
F ×4 at 0.0366 0.5000 0.8248; neighbours 1 Xe at 2.00 Å, 1 Sr at 2.56 Å
Volume 383.9 Å³ per formula unit, formation energy −1205 kcal/mol

---

Er4CuGe8
Space group Pmm2 (No. 25), 13 atoms in the conventional cell
Cell: a = 3.895 Å, b = 3.997 Å, c = 16.250 Å
Er ×1 at 0.0000 0.0000 0.0981; neighbours 10 Ge at 2.93–3.23 Å, 1 Cu at 3.69 Å, 6 Er at 3.87–4.00 Å
Er ×1 at 0.0000 0.5000 0.6114; neighbours 10 Ge at 2.89–3.07 Å, 6 Er at 3.90–4.00 Å
Er ×1 at 0.5000 0.5000 0.3988; neighbours 10 Ge at 3.01–3.36 Å, 4 Cu at 3.04 Å, 6 Er at 3.90–4.00 Å
Er ×1 at 0.5000 0.0000 0.8925; neighbours 10 Ge at 2.90–3.15 Å, 6 Er at 3.87–4.00 Å
Cu ×1 at 0.0000 0.0000 0.3252; neighbours 5 Ge at 2.32–2.46 Å, 5 Er at 3.04–3.69 Å
Ge ×1 at 0.0000 0.5000 0.2375; neighbours 2 Cu at 2.46 Å, 4 Ge at 2.79 Å, 4 Er at 3.02–3.27 Å
Ge ×1 at 0.0000 0.0000 0.7487; neighbours 4 Ge at 2.79 Å, 4 Er at 2.99–3.04 Å
Ge ×1 at 0.5000 0.0000 0.2368; neighbours 2 Cu at 2.42 Å, 4 Ge at 2.79 Å, 4 Er at 2.98–3.30 Å
Ge ×1 at 0.5000 0.5000 0.7555; neighbours 4 Ge at 2.79 Å, 4 Er at 2.99–3.04 Å
Ge ×1 at 0.0000 0.0000 0.4680; neighbours 1 Cu at 2.32 Å, 2 Ge at 2.51 Å, 6 Er at 3.01–3.07 Å
Ge ×1 at 0.0000 0.5000 0.9419; neighbours 2 Ge at 2.54 Å, 6 Er at 2.90–3.23 Å
Ge ×1 at 0.5000 0.5000 0.0426; neighbours 2 Ge at 2.54 Å, 6 Er at 2.93–3.15 Å
Ge ×1 at 0.5000 0.0000 0.5650; neighbours 2 Ge at 2.51 Å, 6 Er at 2.89–3.36 Å
Volume 253.0 Å³ per formula unit, formation energy −198 kcal/mol

---

CoFe2Se4
Space group C2/m (No. 12), 14 atoms in the conventional cell
Cell: a = 12.295 Å, b = 3.462 Å, c = 6.099 Å, β = 116.96 °
Fe ×4 at 0.7408 0.0000 0.1933; neighbours 6 Se at 2.39–2.60 Å
Co ×2 at 0.0000 0.0000 0.5000; neighbours 6 Se at 2.40–2.44 Å
Se ×4 at 0.6349 0.0000 0.4789; neighbours 2 Co at 2.44 Å, 3 Fe at 2.56–2.60 Å
Se ×4 at 0.8958 0.0000 0.0587; neighbours 3 Fe at 2.39–2.42 Å, 1 Co at 2.40 Å
Volume 115.7 Å³ per formula unit, formation energy −56 kcal/mol

K2TTaI6, T = Li, Na and Rb, space group Fm-3m (No. 225) (±3 kJ/mol per atom)

- K2LiTaI6: a 11.406 Å, T–I distance 2.89 Å, formation energy -974 kJ/mol
- K2NaTaI6: a 11.673 Å, T–I distance 3.03 Å, formation energy -982 kJ/mol
- K2RbTaI6: a 12.277 Å, T–I distance 3.33 Å, formation energy -981 kJ/mol

Bond lengths by coordination number

bond: Ta–I, Pt–I, Au–I, Hg–I
neighbours: 6, 6, 6, 6
average length, median (Å): 2.81, 2.67, 2.89, 3.00
average length, middle 80% (Å): 2.74–2.82, 2.66–2.77, 2.84–2.94, 2.97–3.10
crystals: 19, 12, 24, 23
example: Cs2LiTaI6, Rb2PtI6, K2AuAsI6, Rb2HgAsI6

Lowest-energy products of mixtures of solids, 0 K

TaI5 + MnI2: no products of lower energy found
UTe3 + 2 Y = U + Y2Te3   -116 ± 5 kcal/mol
Na2S + Ni: no products of lower energy found
PtO2 + Ag: no products of lower energy found
Gd2O3 + BaO = BaGd2O4   -5 ± 3 kcal/mol
NbI5 + ErI3: no products of lower energy found

TaI5 + 5 Cs -> Ta + 5 CsI   -346 ± 5 kcal/mol
La2Te3 + PdTe2 -> 2 LaTe2 + PdTe   -4 ± 6 kcal/mol
MoF6 + DyF3: no products of lower energy found
3 FeSe + 2 Lu -> 3 Fe + Lu2Se3   -204 ± 7 kcal/mol

TaI5 + DyI3: no products of lower energy found
KBr + Ga: no products of lower energy found

TaI5 + AlI3: no products of lower energy found
Er2Se3 + U → 2 ErSe + USe   -2 ± 5 kcal/mol
SnS + Tc: no products of lower energy found
3 WSe2 + 4 Sm → 3 W + 2 Sm2Se3   -370 ± 11 kcal/mol

TaI5 + NiI2: no products of lower energy found
Ho2S3 + Dy2S3: no products of lower energy found
Er2S3 + Rb → ErS + RbErS2   -1.20 ± 0.2 eV
FeBr2 + DyBr3: no products of lower energy found
6 Yb2Se3 + Fe → FeSe2 + 4 Yb3Se4   -0.48 ± 1.2 eV
2 Hg2F2 + Zr → 4 Hg + ZrF4   -9.77 ± 0.18 eV
KBr + SbBr3: no products of lower energy found
AcN + PmN: no products of lower energy found
RbI + DyI3: no products of lower energy found
TiF4 + 2 Be → Ti + 2 BeF2   -4.12 ± 0.14 eV

4 TaI5 + 5 Hf → 4 Ta + 5 HfI4   -1308 ± 60 kJ/mol
3 IrO2 + 4 Bi → 3 Ir + 2 Bi2O3   -394 ± 20 kJ/mol

Coordination of Ta by I alone, 20 crystal sites

neighbours  share
6           100%